Relaxed crystal structure (computed, ±1.2 kcal/mol per atom)

### Ca5Fe4Pt3As9
Space group P-1 (No. 2), 42 atoms in the conventional cell
Cell: a = 8.741 Å, b = 8.742 Å, c = 11.031 Å, α = 81.02 °, β = 71.75 °, γ = 89.99 °
Ca ×2 at 0.5527 0.8974 0.7562
Ca ×2 at 0.3377 0.2984 0.7770
Ca ×2 at 0.9459 0.0947 0.7516
Ca ×2 at 0.7504 0.4965 0.7604
Ca ×2 at 0.1473 0.7051 0.7555
Fe ×2 at 0.4465 0.8477 0.5007
Fe ×2 at 0.0515 0.6467 0.5011
Fe ×2 at 0.2554 0.2523 0.4979
Fe ×2 at 0.6471 0.4545 0.5002
As ×2 at 0.8886 0.8061 0.6425
As ×2 at 0.6894 0.2336 0.6397
As ×2 at 0.0966 0.4204 0.6366
As ×2 at 0.8518 0.5057 0.0181
As ×2 at 0.3058 0.0300 0.6392
As ×2 at 0.9836 0.8551 0.0187
As ×2 at 0.6354 0.9867 0.0170
As ×2 at 0.4919 0.6230 0.6404
As ×2 at 0.5039 0.6388 0.0160
Pt ×2 at 0.7498 0.2494 0.0002
Pt ×2 at 0.2181 0.2349 0.0768
Pt ×2 at 0.8483 0.0503 0.4999
Volume 394.8 Å³ per formula unit, formation energy -355 kcal/mol